Lowest-energy products of mixtures of solids, 0 K (calculated)

PbSe2 + Rb2Se = PbSe + 2 RbSe
Formation energies (eV): PbSe2 -0.969; Rb2Se -3.748; PbSe -1.014; RbSe -2.241.
ΔE = 1×(-1.014) + 2×(-2.241) − 1×(-0.969) − 1×(-3.748) ≈ -0.78 ± 0.18 eV

PbBr2 + Cr = Pb + CrBr2
Formation energies (eV): PbBr2 -2.74; Cr 0.00; Pb 0.00; CrBr2 -3.00.
ΔE = 1×(0.00) + 1×(-3.00) − 1×(-2.74) − 1×(0.00) = -0.26 ± 0.08 eV

2 IrF3 + 3 Zn = 2 Ir + 3 ZnF2
Formation energies (eV): IrF3 -5.64; Zn 0.00; Ir 0.00; ZnF2 -8.01.
ΔE = 2×(0.00) + 3×(-8.01) − 2×(-5.64) − 3×(0.00) = -12.75 ± 0.2 eV

AsBr3 + TiBr4: no products of lower energy found

* * *

PbSe + Bi: no products of lower energy found
CsF + Tc: no products of lower energy found
VCl5 + MnCl2: no products of lower energy found
SrF2 + PdF2 = SrPdF4   −33 ± 4 kJ/mol

* * *

Polymorphs of Pb4V6H2Se3O26 (±7 meV/atom)

1) P-1, 537.1 Å³ per formula unit, relative energy 0 meV/atom
   V: 5 to 6 O at 1.61–2.67 Å
   H: 1 O at 0.97–0.98 Å
   Pb: 7 to 9 O at 2.42–2.87 Å
   Se: 3 O at 1.65–1.74 Å
   O: 0 to 3 V at 1.61–2.67 Å, 0 to 3 Pb at 2.42–2.87 Å, 0 to 1 Se at 1.65–1.74 Å, 0 to 2 H at 0.97–0.98 Å

2) P2_1, 535.5 Å³ per formula unit, relative energy 0 meV/atom
   V: 5 to 6 O at 1.61–2.57 Å
   H: 1 O at 0.97 Å
   Pb: 7 to 9 O at 2.40–3.03 Å
   Se: 3 O at 1.65–1.74 Å
   O: 0 to 1 Se at 1.65–1.74 Å, 0 to 3 V at 1.61–2.57 Å, 0 to 3 Pb at 2.40–3.03 Å, 0 to 2 H at 0.97 Å

3) P2_1, 537.4 Å³ per formula unit, relative energy 0 meV/atom
   V: 5 to 6 O at 1.61–2.65 Å
   H: 1 O at 0.97–0.98 Å
   Pb: 7 to 9 O at 2.41–2.89 Å
   Se: 3 O at 1.65–1.74 Å
   O: 0 to 1 Se at 1.65–1.74 Å, 0 to 3 V at 1.61–2.65 Å, 0 to 3 Pb at 2.41–2.89 Å, 0 to 2 H at 0.97–0.98 Å